Polymorphs of MgTb5 (computed, from a machine-learned potential, ±0.9 kcal/mol)

1) R32, 179.5 Å³ per formula unit, relative energy 0.9 kcal/mol; a = 6.074 Å, c = 16.851 Å
   Tb (0.660, 0.000, 0.000): 2 Mg at 3.45 Å, 10 Tb at 3.46–3.58 Å
   Tb (0.667, 0.333, 0.167): 9 Tb at 3.46–3.51 Å, 3 Mg at 3.51 Å
   Mg (0.333, 0.667, 0.167): 12 Tb at 3.45–3.51 Å

2) Amm2, 180.5 Å³ per formula unit, relative energy 0.0 kcal/mol; a = 5.627 Å, b = 3.557 Å, c = 18.031 Å
   Tb (0.000, 0.000, 0.999): 12 Tb at 3.47–3.56 Å
   Tb (0.000, 0.500, 0.829): 10 Tb at 3.43–4.75 Å, 4 Mg at 3.45 Å
   Tb (0.000, 0.000, 0.666): 10 Tb at 3.43–3.56 Å, 2 Mg at 3.47 Å
   Tb (0.500, 0.500, 0.945): 10 Tb at 3.47–3.57 Å, 2 Mg at 3.48 Å
   Tb (0.500, 0.500, 0.616): 2 Mg at 3.42 Å, 12 Tb at 3.45–4.75 Å
   Mg (0.500, 0.000, 0.779): 10 Tb at 3.42–3.48 Å


MgTb4Q (F-43m), Q = Co, Rh and Ir (±5 kJ/mol per atom)

MgTb4Co: a 13.548 Å; volume per formula unit 155.4 Å³; Q–Tb distance 2.76 Å; formation energy -77 kJ/mol. MgTb4Rh: a 13.670 Å; volume per formula unit 159.7 Å³; Q–Tb distance 2.81 Å; formation energy -214 kJ/mol. MgTb4Ir: a 13.699 Å; volume per formula unit 160.7 Å³; Q–Tb distance 2.80 Å; formation energy -224 kJ/mol.